## Crystal structure (calculated, from a machine-learned potential, ±0.05 eV/atom)

C2H10B2ClNO3
Space group P-1 (No. 2), 38 atoms in the conventional cell
Cell: a = 5.847 Å, b = 8.094 Å, c = 8.294 Å, α = 110.33 °, β = 99.10 °, γ = 92.98 °
B ×2; neighbours 2 O at 1.35–1.39 Å, 1 B at 1.72 Å
B ×2; neighbours 2 O at 1.35–1.39 Å, 1 B at 1.72 Å
H ×2; neighbours 1 N at 1.03 Å
H ×2; neighbours 1 C at 1.09 Å
H ×2; neighbours 1 C at 1.09 Å
H ×2; neighbours 1 O at 0.98 Å
H ×2; neighbours 1 C at 1.09 Å
H ×2; neighbours 1 C at 1.09 Å
H ×2; neighbours 1 C at 1.08 Å
H ×2; neighbours 1 O at 0.98 Å
H ×2; neighbours 1 N at 1.03 Å
H ×2; neighbours 1 C at 1.09 Å
C ×2; neighbours 3 H at 1.09 Å, 1 N at 1.48 Å
C ×2; neighbours 3 H at 1.08 Å, 1 N at 1.48 Å
N ×2; neighbours 2 H at 1.03 Å, 2 C at 1.48 Å
Cl ×2
O ×2; neighbours 2 B at 1.39 Å
O ×2; neighbours 1 H at 0.98 Å, 1 B at 1.35 Å
O ×2; neighbours 1 H at 0.98 Å, 1 B at 1.35 Å
Volume 180.5 Å³ per formula unit, formation energy -0.833 eV/atom